Crystal structures (calculated, machine-learned potential, ±0.05 eV per atom)

### Eu2IrPd3Si4
Space group P-4m2 (No. 115), 10 atoms in the conventional cell
Cell: a = 4.140 Å, c = 10.075 Å
Eu ×2 at 0.0000 0.5000 0.2496; neighbours 10 Si at 3.17–3.82 Å, 6 Pd at 3.26 Å, 2 Ir at 3.26 Å, 4 Eu at 4.14 Å
Si ×2 at 0.5000 0.0000 0.3731; neighbours 2 Pd at 2.43 Å, 2 Ir at 2.43 Å, 1 Si at 2.46 Å, 5 Eu at 3.18–3.80 Å
Si ×2 at 0.0000 0.5000 0.8707; neighbours 4 Pd at 2.45 Å, 1 Si at 2.46 Å, 5 Eu at 3.17–3.82 Å
Ir ×1 at 0.0000 0.0000 0.5000; neighbours 4 Si at 2.43 Å, 4 Pd at 2.93 Å, 4 Eu at 3.26 Å
Pd ×1 at 0.5000 0.5000 0.0000; neighbours 4 Si at 2.45 Å, 4 Pd at 2.93 Å, 4 Eu at 3.26 Å
Pd ×1 at 0.5000 0.5000 0.5000; neighbours 4 Si at 2.43 Å, 4 Ir at 2.93 Å, 4 Eu at 3.26 Å
Pd ×1 at 0.0000 0.0000 0.0000; neighbours 4 Si at 2.45 Å, 4 Pd at 2.93 Å, 4 Eu at 3.26 Å
Volume 172.7 Å³ per formula unit, formation energy −8.03 eV per formula unit
Same arrangement of atoms: Eu2Pd3AuSi4, Ce2Ru3CoGe4, Nd2FeCo3Si4, Nd2Fe3CoSi4

### EuIr2Si2
Space group I4/mmm (No. 139), 10 atoms in the conventional cell
Cell: a = 4.085 Å, c = 10.127 Å
Eu ×2 at 0.0000 0.0000 0.0000; neighbours 10 Si at 3.16–3.78 Å, 8 Ir at 3.25 Å, 4 Eu at 4.08 Å
Si ×4 at 0.0000 0.0000 0.6270; neighbours 4 Ir at 2.39 Å, 1 Si at 2.57 Å, 5 Eu at 3.16–3.78 Å
Ir ×4 at 0.0000 0.5000 0.7500; neighbours 4 Si at 2.39 Å, 4 Ir at 2.89 Å, 4 Eu at 3.25 Å
Volume 84.5 Å³ per formula unit, formation energy −4.53 eV per formula unit
Same arrangement of atoms: LaPt2Si2, GdCu2Ge2, HoRh2Si2, PrCo2Si2

### Eu2IrZn
Space group Fm-3m (No. 225), 16 atoms in the conventional cell
Cell: a = 7.167 Å
Eu ×8 at 0.2500 0.2500 0.7500; neighbours 4 Ir at 3.10 Å, 4 Zn at 3.10 Å, 6 Eu at 3.58 Å
Zn ×4 at 0.5000 0.0000 0.0000; neighbours 8 Eu at 3.10 Å
Ir ×4 at 0.0000 0.0000 0.0000; neighbours 8 Eu at 3.10 Å
Volume 92.0 Å³ per formula unit, formation energy −0.66 eV per formula unit
Same arrangement of atoms: Ho2TlIn, Ac2ZnSn, MgCe2In

### K3Eu
Space group P6_3/mmc (No. 194), 8 atoms in the conventional cell
Cell: a = 9.055 Å, c = 7.412 Å
K ×6 at 0.3371 0.1685 0.7500; neighbours 8 K at 4.48–4.58 Å, 4 Eu at 4.52 Å
Eu ×2 at 0.6667 0.3333 0.2500; neighbours 12 K at 4.52 Å
Volume 263.3 Å³ per formula unit, formation energy 0.56 eV per formula unit
Same arrangement of atoms: Ag3As, Ba3Bi, Sm3Ho, ReRu3

### K3Eu
Space group Fm-3m (No. 225), 16 atoms in the conventional cell
Cell: a = 10.184 Å
K ×8 at 0.2500 0.7500 0.7500; neighbours 4 Eu at 4.41 Å, 4 K at 4.41 Å
K ×4 at 0.5000 0.0000 0.0000; neighbours 8 K at 4.41 Å
Eu ×4 at 0.0000 0.0000 0.0000; neighbours 8 K at 4.41 Å
Volume 264.0 Å³ per formula unit, formation energy 0.58 eV per formula unit
Same arrangement of atoms: In3Ge, SnTe3

### KLaEuSbO6
Space group P4_2 (No. 77), 40 atoms in the conventional cell
Cell: a = 8.408 Å, c = 8.291 Å
K ×2 at 0.0000 0.0000 0.5256; neighbours 10 O at 2.63–3.08 Å
K ×2 at 0.5000 0.5000 0.4846; neighbours 10 O at 2.72–3.09 Å
La ×4 at 0.2417 0.7398 0.2436; neighbours 6 O at 2.31–2.49 Å
Eu ×2 at 0.5000 0.0000 0.9983; neighbours 8 O at 2.31–2.83 Å
Eu ×2 at 0.0000 0.5000 0.9293; neighbours 8 O at 2.28–2.88 Å
Sb ×4 at 0.7469 0.2475 0.7495; neighbours 6 O at 1.95–2.07 Å
O ×4 at 0.9812 0.2981 0.6930; neighbours 1 Sb at 2.07 Å, 2 Eu at 2.35–2.60 Å, 1 La at 2.43 Å, 1 K at 2.87 Å
O ×4 at 0.0238 0.2263 0.3076; neighbours 1 Sb at 1.95 Å, 1 La at 2.31 Å, 2 K at 2.63–3.02 Å, 1 Eu at 2.80 Å
O ×4 at 0.8132 0.3078 0.9736; neighbours 1 Sb at 2.00 Å, 1 Eu at 2.28 Å, 1 La at 2.32 Å, 2 K at 3.06–3.09 Å
O ×4 at 0.8101 0.6869 0.0258; neighbours 1 Sb at 1.98 Å, 1 Eu at 2.38 Å, 1 La at 2.49 Å, 2 K at 3.06–3.08 Å
O ×4 at 0.7355 0.4797 0.7088; neighbours 1 Sb at 1.98 Å, 1 La at 2.36 Å, 2 K at 2.72–3.03 Å, 2 Eu at 2.83–2.88 Å
O ×4 at 0.7836 0.5248 0.3289; neighbours 1 Sb at 2.00 Å, 1 Eu at 2.31 Å, 1 La at 2.34 Å, 1 K at 2.72 Å
Volume 146.5 Å³ per formula unit, formation energy −26.83 eV per formula unit
Same arrangement of atoms: BaTbEuSnO6, BaLaEuWO6, KPrEuSbO6, BaEuYSnO6